Isostructural Q2Ge2S5, Q = K, Rb and Cs, C2/c (No. 15) (calculated, ±0.03 eV per atom)

| compound | a (Å) | b (Å) | c (Å) | β (°) | volume per formula unit (Å³) | Q–S distance (Å) | formation energy from the elements (eV per formula unit) |
| --- | --- | --- | --- | --- | --- | --- | --- |
| K2Ge2S5 | 15.142 | 15.064 | 8.690 | 105.9 | 238.3 | 3.14 | -8.31 |
| Rb2Ge2S5 | 15.280 | 15.331 | 9.035 | 106.6 | 253.5 | 3.25 | -8.47 |
| Cs2Ge2S5 | 15.558 | 15.731 | 9.435 | 107.2 | 275.8 | 3.39 | -8.76 |

* * *

GeSb polymorphs (±1.3 kJ/mol)

a) Fm-3m, 46.9 Å³ per formula unit, relative energy 6.2 kJ/mol
   Ge: 6 Sb at 2.86 Å
   Sb: 6 Ge at 2.86 Å
b) P4/mmm, 48.5 Å³ per formula unit, relative energy 29.0 kJ/mol
   Ge: 2 Sb at 2.86 Å
   Sb: 2 Ge at 2.86 Å, 4 Sb at 2.91 Å
c) I4mm, 49.0 Å³ per formula unit, relative energy 0.0 kJ/mol
   Ge: 5 Sb at 2.68–2.83 Å
   Sb: 5 Ge at 2.68–2.83 Å

* * *

Mixtures of solids and their lowest-energy products at 0 K

3 GeSe2 + 4 Er ⟶ 3 Ge + 2 Er2Se3   -18.69 ± 0.5 eV
CuTe + Sr ⟶ Cu + SrTe   -3.78 ± 0.12 eV
2 Bi2Te3 + 5 Ir ⟶ IrTe2 + 4 IrBiTe   -2.57 ± 0.6 eV
3 PdSe2 + 4 Pm ⟶ 3 Pd + 2 Pm2Se3   -19.42 ± 0.5 eV